# Crystal structures (computed, from a machine-learned potential, ±0.7 kcal/mol per atom)

Na2Ni3P4O14
Space group P2_1/c (No. 14), 46 atoms in the conventional cell
Cell: a = 7.256 Å, b = 8.228 Å, c = 9.460 Å, β = 111.10 °
Na ×4 at 0.3221 0.4176 0.8819; neighbours 7 O at 2.23–3.05 Å
Ni ×2 at 0.0000 0.0000 0.5000; neighbours 6 O at 2.03–2.09 Å
Ni ×4 at 0.1717 0.3875 0.5018; neighbours 5 O at 1.99–2.05 Å
P ×4 at 0.1032 0.7929 0.8030; neighbours 4 O at 1.49–1.58 Å
P ×4 at 0.4007 0.0227 0.7891; neighbours 4 O at 1.51–1.62 Å
O ×4 at 0.0120 0.2982 0.8687; neighbours 1 P at 1.54 Å, 2 Ni at 2.05–2.09 Å, 1 Na at 2.42 Å
O ×4 at 0.0208 0.9164 0.8863; neighbours 1 P at 1.53 Å, 2 Ni at 2.03 Å, 1 Na at 2.84 Å
O ×4 at 0.1176 0.6273 0.8697; neighbours 1 P at 1.49 Å, 1 Ni at 2.03 Å, 1 Na at 2.25 Å
O ×4 at 0.3194 0.8496 0.8228; neighbours 2 P at 1.58–1.62 Å
O ×4 at 0.3561 0.1445 0.8918; neighbours 1 P at 1.51 Å, 1 Ni at 1.99 Å, 1 Na at 2.26 Å
O ×4 at 0.2931 0.0624 0.6222; neighbours 1 P at 1.52 Å, 1 Ni at 2.09 Å, 2 Na at 2.36–3.05 Å
O ×4 at 0.3824 0.4924 0.6765; neighbours 1 P at 1.51 Å, 1 Ni at 2.00 Å, 1 Na at 2.23 Å
Volume 263.5 Å³ per formula unit, formation energy -1198 kcal/mol

Na4Ni7P6O24
Space group Cm (No. 8), 82 atoms in the conventional cell
Cell: a = 10.563 Å, b = 13.888 Å, c = 6.412 Å, β = 104.93 °
Na ×2 at 0.0728 0.0000 0.5232; neighbours 7 O at 2.45–3.03 Å
Na ×2 at 0.7262 0.0000 0.4603; neighbours 6 O at 2.40–3.01 Å
Na ×4 at 0.3885 0.1237 0.4621; neighbours 8 O at 2.32–2.98 Å
Ni ×4 at 0.3295 0.6881 0.1821; neighbours 6 O at 1.99–2.16 Å
Ni ×4 at 0.6688 0.6943 0.8179; neighbours 6 O at 2.00–2.14 Å
Ni ×4 at 0.4984 0.8754 0.9991; neighbours 6 O at 2.01–2.31 Å
Ni ×2 at 0.9990 0.0000 0.0008; neighbours 6 O at 2.02–2.12 Å
P ×2 at 0.3075 0.0000 0.0353; neighbours 4 O at 1.50–1.56 Å
P ×2 at 0.6860 0.0000 0.9568; neighbours 4 O at 1.50–1.56 Å
P ×4 at 0.4053 0.6884 0.7200; neighbours 4 O at 1.51–1.57 Å
P ×4 at 0.5924 0.6923 0.2831; neighbours 4 O at 1.51–1.57 Å
O ×2 at 0.4450 0.0000 0.1996; neighbours 1 P at 1.56 Å, 2 Ni at 2.31 Å, 3 Na at 2.58–3.01 Å
O ×2 at 0.5459 0.0000 0.8038; neighbours 1 P at 1.55 Å, 2 Ni at 2.27 Å, 2 Na at 2.94 Å
O ×2 at 0.1999 0.0000 0.1496; neighbours 1 P at 1.50 Å, 1 Ni at 2.09 Å, 3 Na at 2.98–3.03 Å
O ×2 at 0.7956 0.0000 0.8474; neighbours 1 P at 1.50 Å, 1 Ni at 2.12 Å, 1 Na at 2.40 Å
O ×4 at 0.6886 0.9114 0.1067; neighbours 1 P at 1.56 Å, 2 Ni at 2.00–2.01 Å, 1 Na at 2.52 Å
O ×4 at 0.3070 0.9098 0.8926; neighbours 1 P at 1.55 Å, 2 Ni at 2.02 Å
O ×4 at 0.1703 0.1699 0.5112; neighbours 1 P at 1.51 Å, 1 Ni at 2.00 Å, 2 Na at 2.49–2.58 Å
O ×4 at 0.8300 0.1689 0.4903; neighbours 1 P at 1.51 Å, 1 Ni at 1.99 Å, 2 Na at 2.58–2.96 Å
O ×4 at 0.6891 0.7066 0.1432; neighbours 1 P at 1.54 Å, 2 Ni at 2.05 Å, 1 Na at 2.78 Å
O ×4 at 0.3104 0.7027 0.8622; neighbours 1 P at 1.53 Å, 2 Ni at 2.02–2.04 Å
O ×4 at 0.4946 0.6071 0.2126; neighbours 1 P at 1.56 Å, 2 Ni at 2.02–2.04 Å, 1 Na at 2.45 Å
O ×4 at 0.4952 0.2196 0.7501; neighbours 1 P at 1.57 Å, 2 Ni at 2.06–2.14 Å, 1 Na at 2.32 Å
O ×4 at 0.4987 0.2186 0.2512; neighbours 1 P at 1.57 Å, 2 Ni at 2.08–2.16 Å, 1 Na at 2.39 Å
O ×4 at 0.5075 0.3938 0.7906; neighbours 1 P at 1.56 Å, 2 Ni at 2.02–2.07 Å, 1 Na at 2.49 Å
Volume 454.4 Å³ per formula unit, formation energy -2054 kcal/mol

Na4Ni3P4O15
Space group Pna2_1 (No. 33), 104 atoms in the conventional cell
Cell: a = 17.908 Å, b = 10.346 Å, c = 6.466 Å
Na ×4 at 0.4612 0.4593 0.3395; neighbours 7 O at 2.36–2.86 Å
Na ×4 at 0.3904 0.7362 0.5893; neighbours 7 O at 2.30–3.00 Å
Na ×4 at 0.2037 0.7514 0.6546; neighbours 7 O at 2.34–2.62 Å
Na ×4 at 0.9938 0.4751 0.1895; neighbours 6 O at 2.27–2.48 Å
Ni ×4 at 0.1378 0.5052 0.4142; neighbours 6 O at 2.04–2.11 Å
Ni ×4 at 0.8300 0.0037 0.9038; neighbours 6 O at 2.02–2.18 Å
Ni ×4 at 0.7394 0.2441 0.6792; neighbours 5 O at 1.99–2.07 Å
P ×4 at 0.3214 0.0118 0.4211; neighbours 4 O at 1.52–1.56 Å
P ×4 at 0.4501 0.2742 0.8686; neighbours 4 O at 1.50–1.64 Å
P ×4 at 0.9299 0.7660 0.0561; neighbours 4 O at 1.51–1.62 Å
P ×4 at 0.2107 0.9975 0.9101; neighbours 4 O at 1.51–1.56 Å
O ×4 at 0.3743 0.7402 0.2309; neighbours 1 P at 1.51 Å, 1 Ni at 2.07 Å, 1 Na at 2.34 Å
O ×4 at 0.3364 0.4636 0.2211; neighbours 1 P at 1.53 Å, 1 Ni at 2.08 Å, 2 Na at 2.35 Å
O ×4 at 0.7322 0.1140 0.4482; neighbours 1 P at 1.56 Å, 2 Ni at 2.01–2.10 Å, 1 Na at 2.62 Å
O ×4 at 0.4937 0.3505 0.0250; neighbours 1 P at 1.50 Å, 3 Na at 2.30–2.44 Å
O ×4 at 0.8397 0.9757 0.5927; neighbours 1 P at 1.51 Å, 1 Ni at 2.04 Å, 2 Na at 2.37–2.80 Å
O ×4 at 0.2362 0.6152 0.3790; neighbours 1 P at 1.56 Å, 2 Ni at 1.99–2.11 Å, 1 Na at 2.34 Å
O ×4 at 0.5584 0.1372 0.4470; neighbours 1 P at 1.52 Å, 1 Ni at 2.06 Å, 3 Na at 2.34–2.81 Å
O ×4 at 0.7353 0.8753 0.9551; neighbours 1 P at 1.56 Å, 2 Ni at 2.04–2.18 Å, 1 Na at 2.41 Å
O ×4 at 0.6260 0.0151 0.1014; neighbours 1 P at 1.52 Å, 1 Ni at 2.04 Å, 2 Na at 2.44–2.59 Å
O ×4 at 0.0859 0.1263 0.4041; neighbours 1 P at 1.51 Å, 1 Ni at 2.02 Å, 2 Na at 2.37–2.44 Å
O ×4 at 0.9893 0.1928 0.6461; neighbours 2 P at 1.62–1.64 Å, 2 Na at 2.58–2.86 Å
O ×4 at 0.1299 0.8171 0.3448; neighbours 1 P at 1.51 Å, 1 Ni at 2.03 Å, 1 Na at 2.49 Å
O ×4 at 0.5448 0.8713 0.3973; neighbours 1 P at 1.52 Å, 1 Ni at 2.10 Å, 2 Na at 2.27 Å
O ×4 at 0.3654 0.0437 0.2258; neighbours 1 P at 1.52 Å, 1 Ni at 2.05 Å, 2 Na at 2.32–2.52 Å
O ×4 at 0.2683 0.8933 0.3970; neighbours 1 P at 1.56 Å, 2 Ni at 2.01–2.06 Å, 2 Na at 2.50–3.00 Å
Volume 299.5 Å³ per formula unit, formation energy -1384 kcal/mol

Na4Ni5P6O22
Space group P2_1/c (No. 14), 74 atoms in the conventional cell
Cell: a = 12.465 Å, b = 6.556 Å, c = 10.512 Å, β = 103.79 °
Na ×4 at 0.6588 0.9100 0.0433; neighbours 7 O at 2.34–2.74 Å
Na ×4 at 0.8520 0.4818 0.3628; neighbours 6 O at 2.25–2.77 Å
Ni ×4 at 0.1677 0.9904 0.6966; neighbours 6 O at 2.00–2.19 Å
Ni ×4 at 0.3671 0.7397 0.2180; neighbours 6 O at 2.04–2.14 Å
Ni ×2 at 0.5000 0.5000 0.0000; neighbours 6 O at 2.02–2.07 Å
P ×4 at 0.5851 0.7638 0.7737; neighbours 4 O at 1.52–1.56 Å
P ×4 at 0.2443 0.6127 0.9331; neighbours 4 O at 1.50–1.59 Å
P ×4 at 0.9177 0.7974 0.5908; neighbours 4 O at 1.50–1.62 Å
O ×4 at 0.6668 0.9546 0.5471; neighbours 1 P at 1.50 Å, 1 Ni at 2.04 Å, 1 Na at 2.39 Å
O ×4 at 0.1095 0.2006 0.5579; neighbours 1 P at 1.52 Å, 1 Ni at 2.01 Å, 1 Na at 2.25 Å
O ×4 at 0.1442 0.3728 0.3604; neighbours 1 P at 1.51 Å, 1 Ni at 2.02 Å, 1 Na at 2.44 Å
O ×4 at 0.4993 0.2868 0.8611; neighbours 1 P at 1.56 Å, 2 Ni at 2.02–2.04 Å, 1 Na at 2.74 Å
O ×4 at 0.9614 0.1996 0.3446; neighbours 1 P at 1.50 Å, 1 Ni at 2.00 Å, 1 Na at 2.33 Å
O ×4 at 0.8702 0.0090 0.6359; neighbours 2 P at 1.59–1.62 Å, 1 Na at 2.45 Å
O ×4 at 0.5060 0.7292 0.8662; neighbours 1 P at 1.56 Å, 2 Ni at 2.04–2.07 Å, 1 Na at 2.61 Å
O ×4 at 0.3404 0.0801 0.7341; neighbours 1 P at 1.53 Å, 2 Ni at 2.14–2.18 Å, 1 Na at 2.34 Å
O ×4 at 0.7419 0.2756 0.6654; neighbours 1 P at 1.53 Å, 2 Ni at 2.04–2.14 Å, 2 Na at 2.52–2.77 Å
O ×4 at 0.3445 0.4522 0.6808; neighbours 1 P at 1.52 Å, 1 Ni at 2.06 Å, 2 Na at 2.36–2.42 Å
O ×4 at 0.2309 0.7956 0.5621; neighbours 1 P at 1.53 Å, 2 Ni at 2.07–2.19 Å, 1 Na at 2.32 Å
Volume 417.2 Å³ per formula unit, formation energy -1932 kcal/mol

NaNiPO4
Space group Cmcm (No. 63), 28 atoms in the conventional cell
Cell: a = 5.260 Å, b = 8.302 Å, c = 6.630 Å
Na ×4 at 0.5000 0.3134 0.2500; neighbours 10 O at 2.19–2.93 Å
Ni ×4 at 0.0000 0.5000 0.0000; neighbours 6 O at 1.98–2.19 Å
P ×4 at 0.5000 0.3380 0.7500; neighbours 4 O at 1.51–1.56 Å
O ×8 at 0.2602 0.4492 0.7500; neighbours 1 P at 1.56 Å, 2 Ni at 2.19 Å, 2 Na at 2.34–2.57 Å
O ×8 at 0.5000 0.2327 0.9361; neighbours 1 P at 1.51 Å, 1 Ni at 1.98 Å, 3 Na at 2.19–2.93 Å
Volume 72.4 Å³ per formula unit, formation energy -359 kcal/mol

NaNiPO4
Space group Pnma (No. 62), 28 atoms in the conventional cell
Cell: a = 11.128 Å, b = 6.339 Å, c = 4.619 Å
Na ×4 at 0.2237 0.2500 0.9776; neighbours 6 O at 2.29–2.53 Å
Ni ×4 at 0.0000 0.0000 0.5000; neighbours 6 O at 2.05–2.14 Å
P ×4 at 0.0792 0.7500 0.9090; neighbours 4 O at 1.53–1.57 Å
O ×4 at 0.0477 0.2500 0.2418; neighbours 1 P at 1.57 Å, 2 Ni at 2.05 Å, 1 Na at 2.31 Å
O ×4 at 0.0713 0.7500 0.2411; neighbours 1 P at 1.54 Å, 2 Ni at 2.14 Å, 1 Na at 2.53 Å
O ×8 at 0.1398 0.9490 0.7904; neighbours 1 P at 1.53 Å, 1 Ni at 2.08 Å, 2 Na at 2.29–2.45 Å
Volume 81.4 Å³ per formula unit, formation energy -361 kcal/mol

Na2NiP4O20
Space group P2_1/c (No. 14), 54 atoms in the conventional cell
Cell: a = 6.067 Å, b = 13.795 Å, c = 11.090 Å, β = 116.43 °
Na ×4 at 0.3159 0.3194 0.4724; neighbours 5 O at 2.27–2.63 Å
Ni ×2 at 0.0000 0.5000 0.0000; neighbours 6 O at 1.74–1.97 Å
P ×4 at 0.7375 0.3793 0.1467; neighbours 4 O at 1.49–1.60 Å
P ×4 at 0.4884 0.0245 0.7823; neighbours 4 O at 1.50–1.59 Å
O ×4 at 0.4330 0.7938 0.3775; neighbours 1 P at 1.51 Å, 1 Na at 2.30 Å
O ×4 at 0.9631 0.3405 0.2687; neighbours 1 P at 1.53 Å, 1 Na at 2.34 Å
O ×4 at 0.2276 0.9111 0.4725; neighbours 1 P at 1.49 Å, 1 Ni at 1.97 Å
O ×4 at 0.9842 0.6934 0.4154; neighbours 1 O at 1.20 Å, 1 Na at 2.63 Å
O ×4 at 0.6301 0.0293 0.6911; neighbours 2 P at 1.59 Å
O ×4 at 0.2202 0.0087 0.6924; neighbours 1 P at 1.50 Å, 1 Ni at 1.95 Å
O ×4 at 0.4582 0.6158 0.6312; neighbours 1 P at 1.53 Å, 1 Na at 2.32 Å
O ×4 at 0.6112 0.9500 0.8907; neighbours 1 P at 1.50 Å, 1 Na at 2.27 Å
O ×4 at 0.9708 0.1351 0.1515; neighbours 1 O at 1.20 Å
O ×4 at 0.8656 0.6009 0.0346; neighbours 1 Ni at 1.74 Å
Volume 415.6 Å³ per formula unit, formation energy -786 kcal/mol

NaNi2P2O9
Space group Pnma (No. 62), 56 atoms in the conventional cell
Cell: a = 13.364 Å, b = 6.038 Å, c = 7.538 Å
Na ×4 at 0.2873 0.7500 0.8374; neighbours 6 O at 2.21–2.68 Å
Ni ×4 at 0.3823 0.7500 0.3425; neighbours 6 O at 1.86–1.91 Å
Ni ×4 at 0.5000 0.5000 0.0000; neighbours 6 O at 1.89–2.10 Å
P ×4 at 0.4449 0.2500 0.3563; neighbours 4 O at 1.51–1.55 Å
P ×4 at 0.1981 0.7500 0.4227; neighbours 4 O at 1.51–1.57 Å
O ×8 at 0.8628 0.0426 0.5474; neighbours 1 P at 1.51 Å, 1 Ni at 1.89 Å, 1 Na at 2.21 Å
O ×4 at 0.0129 0.2500 0.3080; neighbours 1 P at 1.54 Å, 2 Ni at 2.10 Å, 1 Na at 2.68 Å
O ×4 at 0.4706 0.7500 0.1433; neighbours 3 Ni at 1.90 Å
O ×4 at 0.2539 0.7500 0.2391; neighbours 1 P at 1.57 Å, 1 Ni at 1.88 Å
O ×8 at 0.8697 0.4439 0.1577; neighbours 1 P at 1.55 Å, 1 Ni at 1.86 Å, 1 Na at 2.40 Å
O ×4 at 0.5022 0.7500 0.4674; neighbours 1 P at 1.51 Å, 1 Ni at 1.86 Å
O ×4 at 0.2056 0.2500 0.0388; neighbours 1 P at 1.56 Å, 1 Ni at 1.89 Å, 1 Na at 2.25 Å
Volume 152.0 Å³ per formula unit, formation energy -583 kcal/mol

---

# Polymorphs of NaMg6Ni (±5 kJ/mol)

1) P4/mmm, 173.7 Å³ per formula unit, relative energy 0.0 kJ/mol; a = 7.365 Å, c = 3.201 Å
   Na (0.500, 0.500, 0.500): 2 Na at 3.20 Å, 12 Mg at 3.47–3.68 Å
   Mg (0.000, 0.500, 0.500): 10 Mg at 3.09–3.20 Å, 2 Na at 3.68 Å
   Mg (0.796, 0.796, 0.000): 2 Ni at 2.66 Å, 8 Mg at 3.00–3.20 Å, 2 Na at 3.47 Å
   Ni (0.000, 0.000, 0.500): 8 Mg at 2.66 Å
2) Amm2, 171.4 Å³ per formula unit, relative energy 88.5 kJ/mol; a = 4.924 Å, b = 6.175 Å, c = 11.279 Å
   Na (0.500, 0.500, 0.179): 10 Mg at 3.01–3.42 Å, 2 Ni at 3.28 Å
   Mg (0.000, 0.242, 0.068): 1 Ni at 2.69 Å, 8 Mg at 2.99–3.26 Å, 2 Na at 3.19 Å
   Mg (0.000, 0.000, 0.325): 10 Mg at 3.06–3.26 Å, 2 Ni at 3.13 Å
   Mg (0.500, 0.737, 0.412): 2 Ni at 2.90 Å, 8 Mg at 2.93–3.24 Å, 2 Na at 3.01–3.42 Å
   Mg (0.500, 0.000, 0.165): 10 Mg at 3.06–3.22 Å, 2 Na at 3.09 Å
   Ni (0.000, 0.500, 0.371): 8 Mg at 2.69–3.13 Å, 2 Na at 3.28 Å

---

# Polymorphs of NaNi2O4 (±7 meV/atom)

A) Pc, 76.5 Å³ per formula unit, relative energy 0 meV/atom; a = 5.686 Å, b = 4.838 Å, c = 12.363 Å, β = 115.9 °
   Na: 6 O at 2.31–2.54 Å
   Ni: 6 O at 1.84–2.07 Å
   O: 3 Ni at 1.84–2.07 Å, 1 to 2 Na at 2.31–2.54 Å

B) P1, 76.2 Å³ per formula unit, relative energy 1 meV/atom; a = 4.851 Å, b = 5.668 Å, c = 11.095 Å, α = 92.0 °, β = 90.1 °, γ = 91.2 °
   Na: 6 O at 2.32–2.52 Å
   Ni: 6 O at 1.84–2.06 Å
   O: 3 Ni at 1.84–2.06 Å, 1 to 2 Na at 2.32–2.52 Å

C) Pnma, 64.8 Å³ per formula unit, relative energy 18 meV/atom; a = 8.605 Å, b = 2.790 Å, c = 10.801 Å
   Na: 8 O at 2.32–2.42 Å
   Ni: 6 O at 1.86–2.29 Å
   O: 3 Ni at 1.86–2.29 Å, 2 Na at 2.32–2.42 Å